# LiFe8O14F2 polymorphs (computed, from a machine-learned potential, ±7 meV/atom)

A) P1, 249.8 Å³ per formula unit, energy above the lowest 0 meV/atom
   Li: 1 F at 1.83 Å, 5 O at 1.90–2.15 Å
   Fe: 5 to 6 O at 1.79–2.53 Å, 0 to 1 F at 2.02–2.35 Å
   O: 3 Fe at 1.79–2.53 Å, 0 to 1 Li at 1.90–2.15 Å
   F: 0 to 1 Li at 1.83 Å, 3 Fe at 2.02–2.35 Å
B) P1, 270.4 Å³ per formula unit, energy above the lowest 61 meV/atom
   Li: 4 O at 1.78–1.90 Å
   Fe: 4 to 6 O at 1.73–2.02 Å, 0 to 1 F at 1.97–2.09 Å
   O: 2 to 3 Fe at 1.73–2.02 Å, 0 to 1 Li at 1.78–1.90 Å
   F: 2 to 3 Fe at 1.97–2.09 Å
C) P1, 248.0 Å³ per formula unit, energy above the lowest 12 meV/atom
   Li: 5 O at 1.82–2.28 Å, 1 F at 2.08 Å
   Fe: 5 to 6 O at 1.82–2.26 Å, 0 to 1 F at 2.00–2.19 Å
   O: 3 Fe at 1.82–2.26 Å, 0 to 1 Li at 1.82–2.28 Å
   F: 3 Fe at 2.00–2.19 Å, 0 to 1 Li at 2.08 Å

---

# LiFeB2O5 polymorphs

a) C2/c, 102.7 Å³ per formula unit, energy above the lowest 18 meV/atom; a = 10.194 Å, b = 9.830 Å, c = 9.169 Å, β = 116.6 °
   Li: 4 O at 1.92–2.00 Å
   Fe: 5 O at 1.87–2.40 Å
   B: 3 O at 1.34–1.41 Å
   O: 1 to 2 B at 1.34–1.41 Å, 0 to 2 Fe at 1.87–2.40 Å, 0 to 1 Li at 1.92–2.00 Å

b) P2_1/c, 83.1 Å³ per formula unit, energy above the lowest 31 meV/atom; a = 11.890 Å, b = 10.571 Å, c = 5.378 Å, β = 100.5 °
   Li: 4 O at 2.00–2.28 Å
   Fe: 6 O at 1.90–2.08 Å
   B: 3 O at 1.34–1.42 Å
   O: 1 to 2 B at 1.34–1.42 Å, 0 to 2 Fe at 1.90–2.08 Å, 0 to 2 Li at 2.00–2.28 Å

c) P2_1/c, 77.1 Å³ per formula unit, energy above the lowest 27 meV/atom; a = 4.260 Å, b = 11.730 Å, c = 6.172 Å, β = 90.2 °
   Li: 4 O at 1.91–2.47 Å
   Fe: 6 O at 1.82–2.38 Å
   B: 4 O at 1.43–1.51 Å
   O: 1 to 2 B at 1.43–1.51 Å, 0 to 2 Li at 1.91–2.47 Å, 0 to 3 Fe at 1.82–2.38 Å

d) P2_1/c, 85.3 Å³ per formula unit, energy above the lowest 0 meV/atom; a = 6.802 Å, b = 9.471 Å, c = 5.539 Å, β = 107.0 °
   Li: 5 O at 2.04–2.45 Å
   Fe: 6 O at 1.94–2.05 Å
   B: 3 O at 1.35–1.40 Å
   O: 1 to 2 B at 1.35–1.40 Å, 0 to 2 Fe at 1.94–2.05 Å, 0 to 2 Li at 2.04–2.45 Å

---

# LiFeC2O6 polymorphs

1) P2_1/c, 132.0 Å³ per formula unit, energy above the lowest 113 meV/atom; a = 7.495 Å, b = 9.689 Å, c = 8.993 Å, β = 126.1 °
   Li: 4 O at 1.81–2.03 Å
   Fe: 6 O at 1.94–2.10 Å
   C: 3 O at 1.22–1.34 Å
   O: 1 C at 1.22–1.34 Å, 0 to 2 Fe at 1.94–2.10 Å, 0 to 1 Li at 1.81–2.03 Å
2) R-3, 90.5 Å³ per formula unit, energy above the lowest 0 meV/atom; a = 4.601 Å, c = 14.802 Å
   Li: 6 O at 2.15 Å
   Fe: 6 O at 2.01 Å
   C: 3 O at 1.28 Å
   O: 1 C at 1.28 Å, 1 Fe at 2.01 Å, 1 Li at 2.15 Å
3) Cc, 121.2 Å³ per formula unit, energy above the lowest 113 meV/atom; a = 5.385 Å, b = 11.729 Å, c = 7.865 Å, β = 102.5 °
   Li: 4 O at 1.89–2.08 Å
   Fe: 6 O at 1.93–2.10 Å
   C: 3 O at 1.26–1.30 Å
   O: 1 C at 1.26–1.30 Å, 1 Fe at 1.93–2.10 Å, 0 to 1 Li at 1.89–2.08 Å
4) P2_1, 108.9 Å³ per formula unit, energy above the lowest 121 meV/atom; a = 4.729 Å, b = 7.744 Å, c = 6.370 Å, β = 111.0 °
   Li: 4 O at 1.94–2.09 Å
   Fe: 6 O at 1.96–2.09 Å
   C: 3 O at 1.27–1.29 Å
   O: 1 C at 1.27–1.29 Å, 1 Fe at 1.96–2.09 Å, 0 to 1 Li at 1.94–2.09 Å

---

# LiFeCO4 polymorphs (±5 kJ/mol)

A) P2_1, 77.9 Å³ per formula unit, relative energy 33.0 kJ/mol; a = 5.717 Å, b = 5.594 Å, c = 9.740 Å, β = 90.6 °
   Li: 5 O at 1.93–2.44 Å
   Fe: 5 O at 1.79–2.35 Å
   C: 3 O at 1.24–1.31 Å
   O: 0 to 1 C at 1.24–1.31 Å, 0 to 2 Li at 1.93–2.44 Å, 0 to 2 Fe at 1.79–2.35 Å
B) Ccc2, 80.6 Å³ per formula unit, relative energy 47.5 kJ/mol; a = 8.134 Å, b = 13.678 Å, c = 5.795 Å
   Li: 4 O at 1.94–2.16 Å
   Fe: 4 O at 1.80–1.94 Å
   C: 3 O at 1.26–1.30 Å
   O: 0 to 1 C at 1.26–1.30 Å, 0 to 3 Li at 1.94–2.16 Å, 0 to 2 Fe at 1.80–1.94 Å
C) Pnma, 65.1 Å³ per formula unit, relative energy 0.0 kJ/mol; a = 9.190 Å, b = 3.079 Å, c = 9.204 Å
   Li: 6 O at 1.99–2.23 Å
   Fe: 6 O at 1.93–2.15 Å
   C: 3 O at 1.24–1.33 Å
   O: 0 to 3 Fe at 1.93–2.15 Å, 1 to 2 Li at 1.99–2.23 Å, 0 to 1 C at 1.24–1.33 Å